Crystal structure (calculated, ±5 kJ/mol per atom)

Nd6Co5Ge2
Space group Pm (No. 6), 13 atoms in the conventional cell
Cell: a = 8.369 Å, b = 4.314 Å, c = 8.809 Å, β = 116.56 °
Nd ×1 at 0.6906 0.5000 0.9721; neighbours 8 Co at 2.80–4.03 Å, 2 Ge at 3.32–3.46 Å, 10 Nd at 3.41–4.39 Å
Nd ×1 at 0.9612 0.5000 0.7594; neighbours 6 Co at 2.73–4.04 Å, 2 Ge at 3.24–3.74 Å, 10 Nd at 3.43–4.31 Å
Nd ×1 at 0.1877 0.5000 0.2443; neighbours 8 Co at 2.86–4.21 Å, 2 Ge at 3.17–3.33 Å, 10 Nd at 3.59–4.36 Å
Nd ×1 at 0.9600 0.0000 0.4556; neighbours 4 Co at 2.54–4.05 Å, 4 Ge at 3.19–3.39 Å, 11 Nd at 3.43–4.39 Å
Nd ×1 at 0.5141 0.0000 0.5550; neighbours 3 Co at 2.46–3.99 Å, 4 Ge at 3.25–3.40 Å, 11 Nd at 3.59–4.32 Å
Nd ×1 at 0.3499 0.0000 0.9055; neighbours 4 Co at 2.52–4.15 Å, 4 Ge at 3.08–3.88 Å, 10 Nd at 3.41–4.36 Å
Co ×1 at 0.6668 0.0000 0.1864; neighbours 2 Co at 2.33–2.38 Å, 5 Nd at 2.54–3.99 Å, 2 Ge at 2.55 Å
Co ×1 at 0.4231 0.0000 0.2483; neighbours 2 Co at 2.33–2.50 Å, 5 Nd at 2.46–4.02 Å, 2 Ge at 2.58 Å
Co ×1 at 0.9186 0.0000 0.1280; neighbours 3 Co at 2.30–2.38 Å, 7 Nd at 2.75–4.04 Å
Co ×1 at 0.8063 0.0000 0.8311; neighbours 2 Co at 2.34 Å, 9 Nd at 2.56–4.21 Å
Co ×1 at 0.1138 0.0000 0.0098; neighbours 3 Co at 2.30–2.50 Å, 7 Nd at 2.52–4.03 Å
Ge ×1 at 0.2689 0.5000 0.6318; neighbours 9 Nd at 3.08–3.46 Å
Ge ×1 at 0.6107 0.5000 0.3085; neighbours 4 Co at 2.55–2.58 Å, 9 Nd at 3.32–3.88 Å
Volume 284.4 Å³ per formula unit, formation energy -277 kJ/mol

* * *

Crystal structures (±1.2 kcal/mol per atom)

Na3FeZr3P6O24
Space group P1 (No. 1), 74 atoms in the conventional cell
Cell: a = 8.759 Å, b = 8.997 Å, c = 15.231 Å, α = 73.63 °, β = 89.94 °, γ = 61.01 °
Na: neighbours 6 to 8 O at 2.34–2.90 Å
Zr: neighbours 6 O at 1.99–2.14 Å
Fe: neighbours 6 O at 1.91–2.10 Å
P: neighbours 4 O at 1.51–1.55 Å
O: neighbours 1 P at 1.51–1.55 Å, 0 to 1 Zr at 1.99–2.14 Å, 0 to 3 Na at 2.34–2.90 Å, 0 to 1 Fe at 1.91–2.10 Å
Volume 497.0 Å³ per formula unit, formation energy -2437 kcal/mol

---

ScPt2In
Space group Fm-3m (No. 225), 16 atoms in the conventional cell
Cell: a = 6.485 Å
Sc ×4 at 0.0000 0.0000 0.5000
In ×4 at 0.0000 0.0000 0.0000
Pt ×8 at 0.7500 0.2500 0.7500
Volume 68.2 Å³ per formula unit, formation energy -88 kcal/mol
Same arrangement of atoms: CsRb2Sb, Ho2MnOs, YbAg2Pb, RbNa2Sb

---

CaAl2Si2O10
Space group Cmcm (No. 63), 60 atoms in the conventional cell
Cell: a = 5.823 Å, b = 8.770 Å, c = 12.831 Å
Ca ×4 at 0.5000 0.8247 0.2500
Al ×8 at 0.7500 0.2500 0.5000
Si ×8 at 0.5000 0.4746 0.3690
O ×4 at 0.5000 0.5468 0.2500
O ×16 at 0.2275 0.8715 0.3825
O ×8 at 0.5000 0.6332 0.4361
O ×8 at 0.5000 0.1381 0.4459
O ×4 at 0.5000 0.1127 0.2500
Volume 163.8 Å³ per formula unit, formation energy -901 kcal/mol